Relaxed crystal structures (computed, machine-learned potential, ±1.5 kcal/mol per atom)

### Tm3Os4Ge13
Space group Pm-3n (No. 223), 40 atoms in the conventional cell
Cell: a = 8.938 Å
Tm ×6 at 0.0000 0.5000 0.7500; neighbours 12 Ge at 3.15–3.21 Å, 4 Os at 3.16 Å, 2 Tm at 4.47 Å
Ge ×2 at 0.5000 0.5000 0.5000
Ge ×24 at 0.7979 0.3562 0.5000; neighbours 2 Os at 2.47 Å, 1 Ge at 2.57 Å, 3 Tm at 3.15–3.21 Å
Os ×8 at 0.7500 0.2500 0.7500; neighbours 6 Ge at 2.47 Å, 3 Tm at 3.16 Å
Volume 357.0 Å³ per formula unit, formation energy -162 kcal/mol

### MoPCl5O3
Space group P2_1/c (No. 14), 80 atoms in the conventional cell
Cell: a = 8.310 Å, b = 15.327 Å, c = 15.351 Å, β = 115.99 °
Mo ×4 at 0.0174 0.4484 0.7518; neighbours 4 O at 1.67–2.31 Å, 2 Cl at 2.31 Å
Mo ×4 at 0.0496 0.3014 0.2620; neighbours 4 O at 1.67–2.32 Å, 2 Cl at 2.31–2.33 Å
P ×4 at 0.6366 0.1691 0.5518; neighbours 1 O at 1.47 Å, 3 Cl at 1.96 Å
P ×4 at 0.5337 0.4293 0.6598; neighbours 1 O at 1.47 Å, 3 Cl at 1.96 Å
Cl ×4 at 0.9105 0.6711 0.8765; neighbours 1 Mo at 2.33 Å
Cl ×4 at 0.9354 0.1756 0.8731; neighbours 1 Mo at 2.31 Å
Cl ×4 at 0.4862 0.9632 0.2152; neighbours 1 P at 1.97 Å
Cl ×4 at 0.0068 0.0717 0.1002; neighbours 1 Mo at 2.31 Å
Cl ×4 at 0.6686 0.0658 0.4851; neighbours 1 P at 1.96 Å
Cl ×4 at 0.6696 0.2296 0.9832; neighbours 1 P at 1.96 Å
Cl ×4 at 0.3462 0.4228 0.5259; neighbours 1 P at 1.96 Å
Cl ×4 at 0.4855 0.3323 0.7294; neighbours 1 P at 1.97 Å
Cl ×4 at 0.0516 0.5815 0.1199; neighbours 1 Mo at 2.32 Å
Cl ×4 at 0.6175 0.8313 0.4743; neighbours 1 P at 1.97 Å
O ×4 at 0.2670 0.2010 0.8395; neighbours 1 Mo at 1.67 Å
O ×4 at 0.9954 0.3084 0.7412; neighbours 2 Mo at 1.74–2.15 Å
O ×4 at 0.2462 0.6701 0.8435; neighbours 1 P at 1.47 Å, 1 Mo at 2.32 Å
O ×4 at 0.2873 0.5738 0.3367; neighbours 1 P at 1.47 Å, 1 Mo at 2.31 Å
O ×4 at 0.7599 0.5516 0.1837; neighbours 1 Mo at 1.67 Å
O ×4 at 0.0370 0.0585 0.7598; neighbours 2 Mo at 1.74–2.15 Å
Volume 219.7 Å³ per formula unit, formation energy -323 kcal/mol

### CeUZn17
Space group R3m (No. 160), 57 atoms in the conventional cell
Cell: a = 8.975 Å, c = 13.172 Å
Ce ×3 at 0.3333 0.6667 0.3303; neighbours 19 Zn at 3.14–3.43 Å, 1 U at 4.32 Å
U ×3 at 0.3333 0.6667 0.0023; neighbours 19 Zn at 3.09–3.47 Å, 1 Ce at 4.32 Å
Zn ×18 at 0.2943 0.2952 0.9999; neighbours 10 Zn at 2.58–2.96 Å, 1 U at 3.17 Å, 1 Ce at 3.19 Å
Zn ×9 at 0.6615 0.8307 0.1805; neighbours 9 Zn at 2.56–2.83 Å, 1 Ce at 3.22 Å, 2 U at 3.33–3.47 Å
Zn ×9 at 0.0107 0.5054 0.1523; neighbours 9 Zn at 2.56–2.89 Å, 1 U at 3.19 Å, 2 Ce at 3.37–3.43 Å
Zn ×9 at 0.4998 0.5002 0.5000; neighbours 10 Zn at 2.58–2.74 Å, 1 U at 3.42 Å, 1 Ce at 3.42 Å
Zn ×3 at 0.3333 0.6667 0.5688; neighbours 13 Zn at 2.62–2.94 Å, 1 Ce at 3.14 Å
Zn ×3 at 0.3333 0.6667 0.7675; neighbours 13 Zn at 2.62–2.96 Å, 1 U at 3.09 Å
Volume 306.3 Å³ per formula unit, formation energy -91 kcal/mol

### Li3MoF6
Space group R3 (No. 146), 30 atoms in the conventional cell
Cell: a = 5.082 Å, c = 13.837 Å
Li ×3 at 0.3333 0.6667 0.3708; neighbours 6 F at 1.92–2.16 Å
Li ×3 at 0.6667 0.3333 0.5472; neighbours 6 F at 1.88–2.29 Å
Li ×3 at 0.0000 0.0000 0.4990; neighbours 6 F at 1.99–2.07 Å
Mo ×3 at 0.6667 0.3333 0.3386; neighbours 6 F at 2.04 Å
F ×9 at 0.3493 0.0171 0.4291; neighbours 3 Li at 1.92–2.29 Å, 1 Mo at 2.04 Å
F ×9 at 0.3104 0.3084 0.5968; neighbours 3 Li at 1.88–2.16 Å, 1 Mo at 2.05 Å
Volume 103.2 Å³ per formula unit, formation energy -663 kcal/mol